Crystal structures (calculated, from a machine-learned potential, ±3 kJ/mol per atom)

Na3La2Al2P3S3O24
Space group P1 (No. 1), 111 atoms in the conventional cell
Cell: a = 8.405 Å, b = 8.445 Å, c = 22.641 Å, α = 88.73 °, β = 89.16 °, γ = 60.87 °
Na: neighbours 5 to 8 O at 2.21–3.05 Å
La: neighbours 7 to 10 O at 2.23–3.33 Å
Al: neighbours 6 O at 1.78–2.33 Å
P: neighbours 4 O at 1.50–1.55 Å
S: neighbours 4 O at 1.45–1.51 Å
O: neighbours 0 to 1 P at 1.50–1.55 Å, 0 to 1 Al at 1.78–2.33 Å, 0 to 2 Na at 2.21–3.05 Å, 0 to 1 S at 1.45–1.51 Å, 0 to 2 La at 2.23–3.33 Å
Volume 467.8 Å³ per formula unit, formation energy -9352 kJ/mol

Na7La2Al2SiP5O24
Space group P1 (No. 1), 123 atoms in the conventional cell
Cell: a = 8.812 Å, b = 8.828 Å, c = 21.964 Å, α = 91.80 °, β = 90.03 °, γ = 118.23 °
Na: neighbours 5 to 9 O at 2.18–3.03 Å
La: neighbours 7 to 8 O at 2.29–2.87 Å
Al: neighbours 5 to 6 O at 1.75–2.11 Å
Si: neighbours 4 O at 1.61–1.65 Å
P: neighbours 4 O at 1.51–1.56 Å
O: neighbours 0 to 1 P at 1.51–1.56 Å, 0 to 1 Al at 1.75–2.11 Å, 0 to 4 Na at 2.18–3.03 Å, 0 to 2 La at 2.29–2.87 Å, 0 to 1 Si at 1.61–1.65 Å
Volume 501.5 Å³ per formula unit, formation energy -11443 kJ/mol

Na14La4Al4Si7S5O48
Space group P1 (No. 1), 246 atoms in the conventional cell
Cell: a = 8.920 Å, b = 15.332 Å, c = 22.110 Å, α = 90.25 °, β = 90.18 °, γ = 90.72 °
Na: neighbours 5 to 9 O at 2.16–3.05 Å
La: neighbours 7 to 9 O at 2.23–3.36 Å
Al: neighbours 4 to 6 O at 1.73–2.32 Å
Si: neighbours 4 O at 1.60–1.68 Å
S: neighbours 4 O at 1.44–1.52 Å
O: neighbours 0 to 1 Si at 1.60–1.68 Å, 0 to 1 Al at 1.73–2.32 Å, 0 to 4 Na at 2.16–3.05 Å, 0 to 2 La at 2.23–3.36 Å, 0 to 1 S at 1.44–1.52 Å
Volume 1007.8 Å³ per formula unit, formation energy -21210 kJ/mol